# Crystal structures (computed, ±5 kJ/mol per atom)

### Er3CrB7
Space group Cmcm (No. 63), 44 atoms in the conventional cell
Cell: a = 3.395 Å, b = 15.593 Å, c = 9.233 Å
Er ×4 at 0.5000 0.2424 0.7500; neighbours 11 B at 2.59–3.33 Å, 1 Cr at 2.96 Å, 8 Er at 3.39–3.57 Å
Er ×8 at 0.5000 0.1056 0.0598; neighbours 11 B at 2.59–2.68 Å, 2 Cr at 2.98–3.03 Å, 7 Er at 3.39–3.57 Å
Cr ×4 at 0.5000 0.0527 0.7500; neighbours 10 B at 2.27–2.28 Å, 5 Er at 2.96–3.03 Å, 2 Cr at 3.39 Å
B ×4 at 0.5000 0.4561 0.7500; neighbours 2 B at 1.74 Å, 2 Cr at 2.27 Å, 5 Er at 2.63–3.33 Å
B ×8 at 0.5000 0.4799 0.4051; neighbours 3 B at 1.74–1.86 Å, 2 Cr at 2.28 Å, 4 Er at 2.59–2.61 Å
B ×8 at 0.5000 0.3689 0.3492; neighbours 3 B at 1.81–1.85 Å, 2 Cr at 2.28 Å, 4 Er at 2.59–2.61 Å
B ×8 at 0.5000 0.2728 0.4672; neighbours 3 B at 1.85–1.94 Å, 6 Er at 2.62–2.68 Å
Volume 122.2 Å³ per formula unit, formation energy -741 kJ/mol

---

### Cr3B7O13F
Space group F-43c (No. 219), 192 atoms in the conventional cell
Cell: a = 12.031 Å
Cr ×24 at 0.7500 0.5000 0.5000; neighbours 4 O at 2.04 Å
B ×32 at 0.8297 0.3297 0.3297; neighbours 4 O at 1.43–1.66 Å
B ×24 at 0.0000 0.2500 0.2500; neighbours 4 O at 1.46 Å
O ×96 at 0.2686 0.3471 0.9298; neighbours 2 B at 1.43–1.46 Å, 1 Cr at 2.04 Å
O ×8 at 0.2500 0.2500 0.7500; neighbours 4 B at 1.66 Å
F ×8 at 0.0000 0.5000 0.5000
Volume 217.7 Å³ per formula unit, formation energy -5935 kJ/mol

---

### CrFeB2
Space group Pmc2_1 (No. 26), 8 atoms in the conventional cell
Cell: a = 2.924 Å, b = 4.128 Å, c = 5.523 Å
Cr ×2 at 0.0000 0.1258 0.6774; neighbours 7 B at 2.16–2.23 Å, 6 Fe at 2.63–2.68 Å, 4 Cr at 2.92–2.95 Å
Fe ×2 at 0.5000 0.3677 0.3231; neighbours 7 B at 2.16–2.25 Å, 6 Cr at 2.63–2.68 Å, 4 Fe at 2.92–2.97 Å
B ×2 at 0.0000 0.6316 0.5338; neighbours 2 B at 1.77 Å, 4 Fe at 2.16 Å, 3 Cr at 2.19–2.23 Å
B ×2 at 0.5000 0.8573 0.4658; neighbours 2 B at 1.77 Å, 4 Cr at 2.16 Å, 3 Fe at 2.17–2.25 Å
Volume 33.3 Å³ per formula unit, formation energy -130 kJ/mol